Crystal structures (computed, machine-learned potential, ±1.2 kcal/mol per atom)

HoTmPd2
Space group Fm-3m (No. 225), 16 atoms in the conventional cell
Cell: a = 6.872 Å
Ho ×4 at 0.0000 0.0000 0.5000; neighbours 8 Pd at 2.98 Å, 6 Tm at 3.44 Å
Tm ×4 at 0.5000 0.0000 0.5000; neighbours 8 Pd at 2.98 Å, 6 Ho at 3.44 Å
Pd ×8 at 0.7500 0.7500 0.2500; neighbours 4 Ho at 2.98 Å, 4 Tm at 2.98 Å, 6 Pd at 3.44 Å
Volume 81.1 Å³ per formula unit, formation energy -87 kcal/mol
Same arrangement of atoms: BeVOs2, YErRh2, LiRh2Sb, VRh2Sn

---

LiSbPO2F6
Space group P1 (No. 1), 22 atoms in the conventional cell
Cell: a = 6.950 Å, b = 7.179 Å, c = 7.626 Å, α = 103.05 °, β = 107.41 °, γ = 96.66 °
Li ×1 at 0.3699 0.7046 0.0510; neighbours 2 F at 1.84–1.92 Å, 2 O at 1.85–1.90 Å
Li ×1 at 0.9477 0.2324 0.3305; neighbours 4 F at 1.78–2.34 Å
Sb ×1 at 0.8847 0.7032 0.1891; neighbours 4 F at 1.89–2.08 Å
Sb ×1 at 0.3013 0.2301 0.8127; neighbours 4 F at 1.85–1.90 Å, 2 O at 1.95–1.97 Å
P ×1 at 0.4004 0.1345 0.2172; neighbours 2 O at 1.45–1.52 Å, 2 F at 1.52 Å
P ×1 at 0.4535 0.8326 0.6921; neighbours 2 O at 1.45–1.53 Å, 2 F at 1.52 Å
O ×1 at 0.3157 0.9324 0.1955; neighbours 1 P at 1.45 Å, 1 Li at 1.90 Å
O ×1 at 0.4615 0.1910 0.0580; neighbours 1 P at 1.52 Å, 1 Sb at 1.97 Å
O ×1 at 0.3856 0.7546 0.8276; neighbours 1 P at 1.45 Å, 1 Li at 1.85 Å
O ×1 at 0.4042 0.0292 0.6681; neighbours 1 P at 1.53 Å, 1 Sb at 1.95 Å
F ×1 at 0.6110 0.6591 0.2040; neighbours 1 Li at 1.84 Å, 1 Sb at 1.93 Å
F ×1 at 0.5915 0.2204 0.3939; neighbours 1 P at 1.52 Å
F ×1 at 0.6846 0.8567 0.7340; neighbours 1 P at 1.52 Å
F ×1 at 0.0070 0.8138 0.4558; neighbours 1 Sb at 1.89 Å
F ×1 at 0.0779 0.0641 0.8152; neighbours 1 Sb at 1.85 Å
F ×1 at 0.2167 0.4420 0.9484; neighbours 1 Sb at 1.90 Å, 1 Li at 1.92 Å
F ×1 at 0.8960 0.4469 0.2620; neighbours 1 Li at 1.78 Å, 1 Sb at 2.04 Å
F ×1 at 0.8283 0.9830 0.2017; neighbours 1 Li at 1.80 Å, 1 Sb at 2.08 Å
F ×1 at 0.1458 0.2718 0.5812; neighbours 1 Sb at 1.88 Å, 1 Li at 1.93 Å
F ×1 at 0.2551 0.2683 0.2637; neighbours 1 P at 1.53 Å, 1 Li at 2.34 Å
F ×1 at 0.3771 0.6953 0.4910; neighbours 1 P at 1.52 Å
F ×1 at 0.5317 0.4013 0.8274; neighbours 1 Sb at 1.86 Å
Volume 173.4 Å³ per formula unit, formation energy -657 kcal/mol

---

CaTiF6
Space group R-3 (No. 148), 24 atoms in the conventional cell
Cell: a = 5.547 Å, c = 14.268 Å
Ca ×3 at 0.3333 0.6667 0.1667; neighbours 6 F at 2.25 Å
Ti ×3 at 0.6667 0.3333 0.3333; neighbours 6 F at 1.86 Å
F ×18 at 0.4293 0.0343 0.2580; neighbours 1 Ti at 1.86 Å, 1 Ca at 2.25 Å
Volume 126.7 Å³ per formula unit, formation energy -705 kcal/mol
Same arrangement of atoms: MnSnF6, LiAsF6, MgMnF6, LiTaF6

---

C5H10NO6
Space group P-1 (No. 2), 44 atoms in the conventional cell
Cell: a = 5.663 Å, b = 7.510 Å, c = 10.206 Å, α = 75.25 °, β = 87.67 °, γ = 68.94 °
H ×2 at 0.0059 0.6377 0.5882; neighbours 1 O at 1.01 Å
H ×2 at 0.6094 0.6028 0.8412; neighbours 1 O at 1.01 Å
H ×2 at 0.6988 0.2231 0.6576; neighbours 1 N at 1.03 Å
H ×2 at 0.8372 0.2591 0.7843; neighbours 1 N at 1.03 Å
H ×2 at 0.6839 0.0503 0.9511; neighbours 1 C at 1.09 Å
H ×2 at 0.4331 0.2521 0.8473; neighbours 1 C at 1.08 Å
H ×2 at 0.5284 0.0116 0.8195; neighbours 1 C at 1.08 Å
H ×2 at 0.0930 0.9161 0.8540; neighbours 1 C at 1.09 Å
H ×2 at 0.9380 0.8774 0.7224; neighbours 1 C at 1.09 Å
H ×2 at 0.1297 0.0259 0.6805; neighbours 1 C at 1.09 Å
C ×2 at 0.4209 0.6490 0.6120; neighbours 2 O at 1.25 Å, 1 C at 1.54 Å
C ×2 at 0.6533 0.6921 0.5486; neighbours 2 O at 1.21–1.31 Å, 1 C at 1.54 Å
C ×2 at 0.9162 0.4784 0.9532; neighbours 2 O at 1.21–1.30 Å, 1 C at 1.54 Å
C ×2 at 0.5910 0.1162 0.8502; neighbours 3 H at 1.08 Å, 1 N at 1.48 Å
C ×2 at 0.0021 0.9819 0.7526; neighbours 3 H at 1.09 Å, 1 N at 1.48 Å
N ×2 at 0.7786 0.1599 0.7551; neighbours 2 H at 1.03 Å, 2 C at 1.48 Å
O ×2 at 0.2470 0.6787 0.5276; neighbours 1 C at 1.25 Å
O ×2 at 0.4217 0.5900 0.7380; neighbours 1 C at 1.25 Å
O ×2 at 0.8551 0.6095 0.6321; neighbours 1 H at 1.01 Å, 1 C at 1.31 Å
O ×2 at 0.6402 0.7925 0.4334; neighbours 1 C at 1.21 Å
O ×2 at 0.7075 0.6289 0.9103; neighbours 1 H at 1.01 Å, 1 C at 1.30 Å
O ×2 at 0.9802 0.3197 0.9265; neighbours 1 C at 1.21 Å
Volume 195.5 Å³ per formula unit, formation energy -369 kcal/mol

---

Pr3Tl5
Space group Cmcm (No. 63), 32 atoms in the conventional cell
Cell: a = 10.164 Å, b = 8.221 Å, c = 10.499 Å
Pr ×4 at 0.5000 0.6267 0.2500; neighbours 9 Tl at 3.14–3.53 Å, 8 Pr at 4.13–4.54 Å
Pr ×8 at 0.7962 0.5000 0.5000; neighbours 10 Tl at 3.25–3.54 Å, 7 Pr at 4.13–4.54 Å
Tl ×4 at 0.5000 0.0097 0.2500; neighbours 5 Pr at 3.15–3.34 Å, 6 Tl at 3.17–3.42 Å
Tl ×8 at 0.5000 0.3078 0.0451; neighbours 4 Tl at 3.07–3.30 Å, 6 Pr at 3.14–3.43 Å
Tl ×8 at 0.2854 0.2888 0.2500; neighbours 4 Tl at 3.07–3.42 Å, 6 Pr at 3.19–3.54 Å
Volume 219.3 Å³ per formula unit, formation energy -110 kcal/mol

---

CeSCl
Space group Pbca (No. 61), 24 atoms in the conventional cell
Cell: a = 6.836 Å, b = 13.402 Å, c = 6.954 Å
Ce ×8 at 0.2582 0.0990 0.4625; neighbours 4 S at 2.80 Å, 3 Cl at 2.90–3.03 Å
S ×8 at 0.9987 0.4739 0.2416; neighbours 4 Ce at 2.80 Å
Cl ×8 at 0.1323 0.2119 0.1222; neighbours 3 Ce at 2.90–3.03 Å
Volume 79.6 Å³ per formula unit, formation energy -177 kcal/mol

---

Hf2AgAl3
Space group R-3m (No. 166), 18 atoms in the conventional cell
Cell: a = 5.313 Å, c = 12.718 Å
Hf ×6 at 0.6667 0.3333 0.7096; neighbours 9 Al at 3.08 Å, 3 Ag at 3.12 Å, 4 Hf at 3.15–3.26 Å
Al ×9 at 0.6667 0.8333 0.8333; neighbours 2 Ag at 2.62 Å, 4 Al at 2.66 Å, 6 Hf at 3.08 Å
Ag ×3 at 0.3333 0.6667 0.6667; neighbours 6 Al at 2.62 Å, 6 Hf at 3.12 Å
Volume 103.6 Å³ per formula unit, formation energy -55 kcal/mol
Same arrangement of atoms: Zr2VNi3, Tb2FeCo3, Hf2AuAl3, Lu2FeAl3

---

Cs2WS4
Space group Pnma (No. 62), 28 atoms in the conventional cell
Cell: a = 9.976 Å, b = 7.163 Å, c = 12.692 Å
Cs ×4 at 0.8412 0.2500 0.6040; neighbours 11 S at 3.62–4.42 Å
Cs ×4 at 0.5371 0.2500 0.3326; neighbours 9 S at 3.42–3.66 Å
W ×4 at 0.7509 0.2500 0.9219; neighbours 4 S at 2.19 Å
S ×8 at 0.3391 0.9983 0.1490; neighbours 1 W at 2.19 Å, 5 Cs at 3.52–4.03 Å
S ×4 at 0.9683 0.2500 0.8929; neighbours 1 W at 2.20 Å, 5 Cs at 3.55–3.88 Å
S ×4 at 0.7917 0.7500 0.5913; neighbours 1 W at 2.19 Å, 5 Cs at 3.42–4.42 Å
Volume 226.7 Å³ per formula unit, formation energy -184 kcal/mol